# Relaxed crystal structure (calculated, from a machine-learned potential, ±0.7 kcal/mol per atom)

TlCaCl5O7
Space group P1 (No. 1), 28 atoms in the conventional cell
Cell: a = 8.301 Å, b = 8.804 Å, c = 8.813 Å, α = 114.16 °, β = 100.31 °, γ = 94.00 °
Ca ×1 at 0.6022 0.5790 0.8580
Ca ×1 at 0.4071 0.4430 0.2130
Tl ×1 at 0.8350 0.1469 0.2174
Tl ×1 at 0.1194 0.8401 0.7954
Cl ×1 at 0.5237 0.3048 0.4511
Cl ×1 at 0.5319 0.1778 0.8708
Cl ×1 at 0.4569 0.7790 0.6148
Cl ×1 at 0.4850 0.8242 0.1892
Cl ×1 at 0.7579 0.5825 0.4033
Cl ×1 at 0.9549 0.4873 0.1659
Cl ×1 at 0.9236 0.3989 0.6431
Cl ×1 at 0.2445 0.4606 0.8498
Cl ×1 at 0.8827 0.7999 0.9886
Cl ×1 at 0.1407 0.2005 0.0656
O ×1 at 0.6551 0.4826 0.5843
O ×1 at 0.6110 0.3072 0.8177
O ×1 at 0.3440 0.6352 0.4505
O ×1 at 0.4750 0.6141 0.0851
O ×1 at 0.9037 0.9858 0.5376
O ×1 at 0.7351 0.0042 0.5510
O ×1 at 0.1836 0.0361 0.3455
O ×1 at 0.2609 0.0077 0.4893
O ×1 at 0.4378 0.7488 0.7751
O ×1 at 0.5675 0.2491 0.0715
O ×1 at 0.8329 0.6323 0.2549
O ×1 at 0.1063 0.3217 0.6678
O ×1 at 0.8673 0.0791 0.7021
O ×1 at 0.1542 0.8715 0.3417
Volume 285.4 Å³ per formula unit, formation energy -120 kcal/mol